## Relaxed crystal structure (calculated, ±3 kJ/mol per atom)

### NdS
Space group Fm-3m (No. 225), 8 atoms in the conventional cell
Cell: a = 5.661 Å
Nd ×4; neighbours 6 S at 2.83 Å
S ×4; neighbours 6 Nd at 2.83 Å
Volume 45.4 Å³ per formula unit, formation energy -458 kJ/mol

* * *

## Relaxed crystal structures

### Nd2S3
Space group Pnma (No. 62), 20 atoms in the conventional cell
Cell: a = 7.385 Å, b = 4.006 Å, c = 15.410 Å
Nd ×4 at 0.2349 0.7500 0.0438
Nd ×4 at 0.1418 0.2500 0.2956
S ×4 at 0.0080 0.2500 0.1094
S ×4 at 0.3525 0.7500 0.2195
S ×4 at 0.3736 0.2500 0.9328
Volume 114.0 Å³ per formula unit, formation energy -1168 kJ/mol

---

### Nd5S9
Space group C2 (No. 5), 56 atoms in the conventional cell
Cell: a = 23.223 Å, b = 5.487 Å, c = 9.739 Å, β = 97.60 °
Nd ×4 at 0.0078 0.5473 0.2350
Nd ×4 at 0.3002 0.0500 0.8509
Nd ×4 at 0.1053 0.0507 0.4259
Nd ×4 at 0.4052 0.5378 0.0428
Nd ×4 at 0.2038 0.5646 0.6313
S ×4 at 0.4764 0.5487 0.8215
S ×4 at 0.3747 0.0484 0.6274
S ×4 at 0.0762 0.5410 0.0104
S ×4 at 0.2802 0.5639 0.4227
S ×4 at 0.1782 0.0490 0.2114
S ×2 at 0.5000 0.7989 0.5000
S ×4 at 0.4127 0.2981 0.3278
S ×4 at 0.3110 0.8023 0.1248
S ×4 at 0.1949 0.7986 0.8871
S ×2 at 0.5000 0.2993 0.5000
Volume 307.5 Å³ per formula unit, formation energy -2890 kJ/mol

---

### NdS2
Space group Pm (No. 6), 6 atoms in the conventional cell
Cell: a = 5.268 Å, b = 5.097 Å, c = 5.349 Å, β = 103.66 °
Nd ×1 at 0.4139 0.5000 0.5550
Nd ×1 at 0.7993 0.0000 0.1579
S ×2 at 0.2704 0.7066 0.0212
S ×1 at 0.8751 0.5000 0.3693
S ×1 at 0.6209 0.0000 0.6256
Volume 69.8 Å³ per formula unit, formation energy -552 kJ/mol

---

### Nd5S4
Space group R-3m (No. 166), 27 atoms in the conventional cell
Cell: a = 3.962 Å, c = 48.943 Å
Nd ×6 at 0.6667 0.3333 0.4318
Nd ×3 at 0.0000 0.0000 0.5000
Nd ×6 at 0.3333 0.6667 0.3649
S ×6 at 0.0000 0.0000 0.6013
S ×6 at 0.6667 0.3333 0.5338
Volume 221.8 Å³ per formula unit, formation energy -1783 kJ/mol

---

### Nd2SiS5
Space group P2_1/c (No. 14), 32 atoms in the conventional cell
Cell: a = 7.439 Å, b = 12.366 Å, c = 7.703 Å, β = 101.50 °
Nd ×4 at 0.8372 0.8337 0.3647
Nd ×4 at 0.7607 0.4052 0.4565
Si ×4 at 0.6685 0.1165 0.4067
S ×4 at 0.8285 0.4722 0.1168
S ×4 at 0.8731 0.2043 0.3042
S ×4 at 0.4712 0.2292 0.4514
S ×4 at 0.8611 0.8798 0.9993
S ×4 at 0.4215 0.4965 0.2827
Volume 173.6 Å³ per formula unit, formation energy -1425 kJ/mol

---

### Nd2SiS5
Space group P2_1/c (No. 14), 32 atoms in the conventional cell
Cell: a = 8.580 Å, b = 8.111 Å, c = 11.953 Å, β = 91.83 °
Nd ×4 at 0.9918 0.0743 0.3384
Nd ×4 at 0.7555 0.0683 0.9964
Si ×4 at 0.4632 0.3003 0.7947
S ×4 at 0.9757 0.9093 0.1323
S ×4 at 0.5505 0.7109 0.5468
S ×4 at 0.7343 0.8458 0.7988
S ×4 at 0.8262 0.3908 0.0279
S ×4 at 0.6748 0.1430 0.2351
Volume 207.9 Å³ per formula unit, formation energy -1249 kJ/mol